## Relaxed crystal structure (computed, ±0.7 kcal/mol per atom)

### AsNO2F6
Space group P-1 (No. 2), 10 atoms in the conventional cell
Cell: a = 4.888 Å, b = 5.017 Å, c = 5.378 Å, α = 106.26 °, β = 90.48 °, γ = 96.58 °
As ×1 at 0.0000 0.0000 0.0000; neighbours 6 F at 1.71–1.73 Å
N ×1 at 0.5000 0.5000 0.5000; neighbours 2 O at 1.11 Å
O ×2 at 0.4138 0.3263 0.5789; neighbours 1 N at 1.11 Å
F ×2 at 0.7004 0.7702 0.9473; neighbours 1 As at 1.73 Å
F ×2 at 0.8673 0.1770 0.8061; neighbours 1 As at 1.71 Å
F ×2 at 0.1346 0.7864 0.7301; neighbours 1 As at 1.73 Å
Volume 125.7 Å³ per formula unit, formation energy -379 kcal/mol